## Crystal structures (calculated, ±1.2 kcal/mol per atom)

### OsO2F3
Space group P2_1/c (No. 14), 48 atoms in the conventional cell
Cell: a = 5.384 Å, b = 9.853 Å, c = 12.251 Å, β = 100.34 °
Os ×4 at 0.0277 0.7445 0.4967; neighbours 1 O at 1.65 Å, 5 F at 1.85–2.02 Å
Os ×4 at 0.3479 0.0091 0.2224; neighbours 3 O at 1.68 Å, 3 F at 1.88–2.16 Å
O ×4 at 0.4832 0.1616 0.2544; neighbours 1 Os at 1.68 Å
O ×4 at 0.4489 0.4339 0.3493; neighbours 1 Os at 1.69 Å
O ×4 at 0.2681 0.6638 0.4592; neighbours 1 Os at 1.65 Å
O ×4 at 0.6019 0.4251 0.1559; neighbours 1 Os at 1.68 Å
F ×4 at 0.9072 0.8370 0.3654; neighbours 1 Os at 1.86 Å
F ×4 at 0.0176 0.4356 0.7296; neighbours 1 Os at 1.88 Å
F ×4 at 0.8092 0.4019 0.9454; neighbours 1 Os at 1.86 Å
F ×4 at 0.7434 0.7963 0.5516; neighbours 1 Os at 1.85 Å
F ×4 at 0.1117 0.8440 0.1480; neighbours 2 Os at 2.02–2.16 Å
F ×4 at 0.8002 0.5871 0.4414; neighbours 2 Os at 2.02–2.16 Å
Volume 79.9 Å³ per formula unit, formation energy -185 kcal/mol

### Pb2Eu2O7
Space group Fd-3m (No. 227), 88 atoms in the conventional cell, origin choice 2
Cell: a = 10.694 Å
Eu ×16 at 0.7500 0.7500 0.5000; neighbours 8 O at 2.32–2.52 Å
Pb ×16 at 0.5000 0.5000 0.0000; neighbours 6 O at 2.14 Å
O ×48 at 0.8440 0.6250 0.1250; neighbours 2 Pb at 2.14 Å, 2 Eu at 2.52 Å
O ×8 at 0.1250 0.1250 0.6250; neighbours 4 Eu at 2.32 Å
Volume 152.9 Å³ per formula unit, formation energy -551 kcal/mol

### Li4VP2O9
Space group C2 (No. 5), 64 atoms in the conventional cell
Cell: a = 14.294 Å, b = 6.836 Å, c = 6.908 Å, β = 90.75 °
Li ×4 at 0.3755 0.0473 0.6863; neighbours 3 O at 1.79–2.07 Å
Li ×4 at 0.4094 0.4630 0.2413; neighbours 4 O at 1.79–2.29 Å
Li ×4 at 0.2119 0.2486 0.5353; neighbours 4 O at 1.94–2.11 Å
Li ×2 at 0.5000 0.2419 0.0000; neighbours 6 O at 2.05–2.25 Å
Li ×2 at 0.0000 0.2345 0.0000; neighbours 6 O at 2.07–2.39 Å
V ×4 at 0.2503 0.2763 0.0152; neighbours 6 O at 1.65–2.05 Å
P ×4 at 0.4037 0.9982 0.2327; neighbours 4 O at 1.50–1.57 Å
P ×4 at 0.3698 0.4960 0.7021; neighbours 4 O at 1.51–1.57 Å
O ×4 at 0.4612 0.4892 0.8169; neighbours 1 P at 1.52 Å, 3 Li at 1.91–2.18 Å
O ×4 at 0.0087 0.5022 0.2226; neighbours 1 P at 1.50 Å, 3 Li at 1.79–2.39 Å
O ×4 at 0.3738 0.5061 0.4847; neighbours 1 P at 1.51 Å, 2 Li at 1.79–2.06 Å
O ×4 at 0.3582 0.9885 0.4284; neighbours 1 P at 1.51 Å, 2 Li at 1.84–1.94 Å
O ×4 at 0.3128 0.6812 0.7569; neighbours 1 P at 1.56 Å, 1 V at 1.94 Å, 1 Li at 2.10 Å
O ×4 at 0.3723 0.8157 0.1112; neighbours 1 P at 1.57 Å, 1 V at 1.97 Å, 1 Li at 2.07 Å
O ×4 at 0.3115 0.3087 0.7554; neighbours 1 P at 1.57 Å, 1 V at 2.02 Å, 2 Li at 2.07–2.11 Å
O ×4 at 0.3726 0.1881 0.1209; neighbours 1 P at 1.57 Å, 1 V at 1.98 Å, 2 Li at 2.05–2.12 Å
O ×4 at 0.2657 0.5008 0.0970; neighbours 2 V at 1.65–2.05 Å, 1 Li at 2.29 Å
Volume 168.7 Å³ per formula unit, formation energy -964 kcal/mol

### Na2USiO6
Space group I4_1/acd (No. 142), 160 atoms in the conventional cell, origin choice 2
Cell: a = 12.569 Å, c = 13.848 Å
Na ×16 at 0.1951 0.4451 0.6250; neighbours 6 O at 2.29–2.69 Å
Na ×8 at 0.5000 0.2500 0.3750; neighbours 8 O at 2.51–2.81 Å
Na ×8 at 0.5000 0.7500 0.8750; neighbours 4 O at 2.40 Å
U ×16 at 0.0000 0.5000 0.5000; neighbours 6 O at 1.85–2.21 Å
Si ×16 at 0.4134 0.5000 0.7500; neighbours 4 O at 1.63 Å
O ×32 at 0.4855 0.4708 0.8439; neighbours 1 Si at 1.63 Å, 1 U at 2.20 Å, 2 Na at 2.69–2.81 Å
O ×32 at 0.0695 0.3701 0.4942; neighbours 1 U at 1.85 Å, 3 Na at 2.40–2.58 Å
O ×32 at 0.3490 0.4155 0.0269; neighbours 1 Si at 1.63 Å, 1 U at 2.21 Å, 1 Na at 2.29 Å
Volume 136.7 Å³ per formula unit, formation energy -672 kcal/mol

### XeAsF11
Space group P2_1/c (No. 14), 52 atoms in the conventional cell
Cell: a = 5.800 Å, b = 16.277 Å, c = 7.851 Å, β = 90.16 °
As ×4 at 0.6078 0.6087 0.7021; neighbours 6 F at 1.70–1.76 Å
Xe ×4 at 0.8105 0.1088 0.2495; neighbours 5 F at 1.80–1.84 Å
F ×4 at 0.9333 0.3104 0.8782; neighbours 1 Xe at 1.80 Å
F ×4 at 0.8820 0.9164 0.7788; neighbours 1 Xe at 1.84 Å
F ×4 at 0.8495 0.3115 0.5855; neighbours 1 Xe at 1.84 Å
F ×4 at 0.8457 0.5490 0.6382; neighbours 1 As at 1.76 Å
F ×4 at 0.5422 0.3411 0.8185; neighbours 1 Xe at 1.84 Å
F ×4 at 0.4782 0.9145 0.0063; neighbours 1 As at 1.75 Å
F ×4 at 0.7397 0.8737 0.3927; neighbours 1 As at 1.70 Å
F ×4 at 0.8263 0.4449 0.9556; neighbours 1 Xe at 1.84 Å
F ×4 at 0.7288 0.6933 0.6125; neighbours 1 As at 1.70 Å
F ×4 at 0.5062 0.4830 0.2202; neighbours 1 As at 1.74 Å
F ×4 at 0.3664 0.8395 0.2627; neighbours 1 As at 1.70 Å
Volume 185.3 Å³ per formula unit, formation energy -403 kcal/mol

### Ba6Si25
Space group P4_132 (No. 213), 124 atoms in the conventional cell
Cell: a = 14.016 Å
Ba ×8 at 0.1881 0.1881 0.1881; neighbours 20 Si at 3.28–3.64 Å, 3 Ba at 5.26 Å
Ba ×4 at 0.8750 0.8750 0.8750; neighbours 8 Si at 3.41–3.96 Å, 6 Ba at 4.43 Å
Ba ×12 at 0.1250 0.8061 0.0561; neighbours 16 Si at 3.26–4.04 Å, 2 Ba at 4.43 Å
Si ×8 at 0.0382 0.0382 0.0382; neighbours 3 Si at 2.40 Å, 5 Ba at 3.48–3.96 Å
Si ×24 at 0.2044 0.0427 0.9977; neighbours 4 Si at 2.35–2.46 Å, 4 Ba at 3.36–3.59 Å
Si ×12 at 0.1250 0.1651 0.4151; neighbours 4 Si at 2.35–2.45 Å, 4 Ba at 3.32–4.04 Å
Si ×24 at 0.2404 0.9382 0.8716; neighbours 4 Si at 2.35–2.45 Å, 4 Ba at 3.28–3.79 Å
Si ×24 at 0.4138 0.8602 0.0761; neighbours 3 Si at 2.35–2.44 Å, 3 Ba at 3.26–3.44 Å
Si ×8 at 0.3253 0.3253 0.3253; neighbours 4 Si at 2.41–2.44 Å, 4 Ba at 3.33–3.79 Å
Volume 688.4 Å³ per formula unit, formation energy -158 kcal/mol


## Crystal structures (±5 kJ/mol per atom)

### Ti4Cr
Space group P-1 (No. 2), 5 atoms in the conventional cell
Cell: a = 2.858 Å, b = 2.859 Å, c = 11.109 Å, α = 95.19 °, β = 90.49 °, γ = 116.05 °
Ti ×2 at 0.6041 0.6589 0.1789
Ti ×2 at 0.2970 0.1359 0.3954
Cr ×1 at 0.0000 0.0000 0.0000
Volume 81.1 Å³ per formula unit, formation energy 51 kJ/mol

### BaN6
Space group P2_1/m (No. 11), 14 atoms in the conventional cell
Cell: a = 5.412 Å, b = 4.349 Å, c = 9.549 Å, β = 99.38 °
Ba ×2 at 0.8304 0.2500 0.2829
N ×2 at 0.2947 0.2500 0.1685
N ×2 at 0.1378 0.7500 0.4042
N ×2 at 0.3520 0.7500 0.3928
N ×2 at 0.5648 0.7500 0.3845
N ×2 at 0.7766 0.7500 0.0816
N ×2 at 0.7410 0.7500 0.9565
Volume 110.9 Å³ per formula unit, formation energy -36 kJ/mol